Reaction energies between solids at 0 K (computed, from a machine-learned potential)

3 Na2O + Lu2Se3 ⟶ 3 Na2Se + Lu2O3   -754 ± 40 kJ/mol
Ag2Te + SrI2 ⟶ 2 AgI + SrTe   86 ± 17 kJ/mol
3 ZnS + Cd3N2 ⟶ Zn3N2 + 3 CdS   -109 ± 40 kJ/mol
6 NaBr + Y2O3 ⟶ 3 Na2O + 2 YBr3   1145 ± 30 kJ/mol
3 LiF + ScN ⟶ Li3N + ScF3   451 ± 30 kJ/mol
2 AlI3 + La2Te3 ⟶ Al2Te3 + 2 LaI3   -131 ± 40 kJ/mol
3 MgI2 + La2O3 ⟶ 3 MgO + 2 LaI3   -263 ± 20 kJ/mol
2 BaBr2 + HfS2 ⟶ 2 BaS + HfBr4   355 ± 20 kJ/mol
2 RbBr + BaS ⟶ Rb2S + BaBr2   152 ± 13 kJ/mol
2 Rb2Se + ZrO2 ⟶ 2 Rb2O + ZrSe2   735 ± 30 kJ/mol

---

Ca3N2 + 3 SrTe → 3 CaTe + Sr3N2   47 ± 9 kcal/mol
3 CdI2 + La2Se3 → 3 CdSe + 2 LaI3   -13 ± 10 kcal/mol
3 Li2Se + 2 AlBr3 → 6 LiBr + Al2Se3   -76 ± 12 kcal/mol